Crystal structure (calculated, ±0.03 eV per atom)

Li2Co3CrO8
Space group C2/m (No. 12), 28 atoms in the conventional cell
Cell: a = 9.649 Å, b = 5.618 Å, c = 5.751 Å, β = 124.29 °
Li ×2; neighbours 6 O at 2.11 Å
Li ×2; neighbours 6 O at 2.10 Å
Cr ×2; neighbours 6 O at 1.90–1.93 Å
Co ×2; neighbours 6 O at 1.89–1.91 Å
Co ×4; neighbours 6 O at 1.87–1.89 Å
O ×4; neighbours 3 Co at 1.87–1.89 Å, 1 Li at 2.12 Å
O ×4; neighbours 2 Co at 1.89 Å, 1 Cr at 1.90 Å, 1 Li at 2.11 Å
O ×8; neighbours 2 Co at 1.89–1.91 Å, 1 Cr at 1.93 Å, 2 Li at 2.10 Å
Volume 128.8 Å³ per formula unit, formation energy -22.67 eV per formula unit